# Lowest-energy products of mixtures of solids, 0 K (calculated, machine-learned potential)

SrBr2 + NdBr3: no products of lower energy found

PdI2 + LiI: no products of lower energy found

As2O5 + OsO2: no products of lower energy found

HfO2 + HgO: no products of lower energy found

Tb2Se3 + Dy2Se3: no products of lower energy found

4 Dy2Se3 + 6 Ti = Dy3Se4 + 5 DySe + 3 Ti2Se
Formation energies (eV): Dy2Se3 -10.854; Ti 0.000; Dy3Se4 -15.061; DySe -4.103; Ti2Se -2.854.
ΔE = 1×(-15.061) + 5×(-4.103) + 3×(-2.854) − 4×(-10.854) − 6×(0.000) ≈ -0.72 ± 1 eV

Al2S3 + 6 Rb = 2 Al + 3 Rb2S
Formation energies (eV): Al2S3 -6.615; Rb 0.000; Al 0.000; Rb2S -3.636.
ΔE = 2×(0.000) + 3×(-3.636) − 1×(-6.615) − 6×(0.000) ≈ -4.29 ± 0.4 eV

RuF4 + AgF: no products of lower energy found

10 CrF3 + 6 V = Cr + 9 CrF2 + 6 VF2
Formation energies (eV): CrF3 -11.8989; V 0.0000; Cr 0.0000; CrF2 -8.0825; VF2 -8.8266.
ΔE = 1×(0.0000) + 9×(-8.0825) + 6×(-8.8266) − 10×(-11.8989) − 6×(0.0000) ≈ -6.71 ± 0.8 eV

Li2Te + Tm2Te3: no products of lower energy found

* * *

RhI3 + RbI: no products of lower energy found

XeF4 + Zr ⟶ Xe + ZrF4
Formation energies (eV): XeF4 -2.72; Zr 0.00; Xe 0.00; ZrF4 -19.89.
ΔE = 1×(0.00) + 1×(-19.89) − 1×(-2.72) − 1×(0.00) = -17.17 ± 0.12 eV

LiBr + GdBr3: no products of lower energy found

La2O3 + HgO ⟶ HgLa2O4
Formation energies (eV): La2O3 -18.57; HgO -0.93; HgLa2O4 -20.03.
ΔE = 1×(-20.03) − 1×(-18.57) − 1×(-0.93) = -0.53 ± 0.12 eV

EuI2 + Bi: no products of lower energy found

Al2Se3 + MnSe: no products of lower energy found

5 WBr6 + 6 Nb ⟶ Nb3Br8 + 3 NbBr4 + 5 WBr2
Formation energies (eV): WBr6 -3.080; Nb 0.000; Nb3Br8 -11.935; NbBr4 -4.995; WBr2 -1.574.
ΔE = 1×(-11.935) + 3×(-4.995) + 5×(-1.574) − 5×(-3.080) − 6×(0.000) ≈ -19.39 ± 0.8 eV

3 GeI4 + 13 Pt ⟶ 3 Pt3Ge + 4 PtI3
Formation energies (eV): GeI4 -1.656; Pt 0.000; Pt3Ge -1.214; PtI3 -0.542.
ΔE = 3×(-1.214) + 4×(-0.542) − 3×(-1.656) − 13×(0.000) ≈ -0.84 ± 0.6 eV

CaSe + Sr ⟶ Ca + SrSe
Formation energies (eV): CaSe -4.63; Sr 0.00; Ca 0.00; SrSe -4.76.
ΔE = 1×(0.00) + 1×(-4.76) − 1×(-4.63) − 1×(0.00) = -0.13 ± 0.12 eV

As2Te3 + Lu2Te3: no products of lower energy found